## Crystal structures (computed, machine-learned potential, ±1.2 kcal/mol per atom)

### LiCd
Space group Fd-3m (No. 227), 16 atoms in the conventional cell, origin choice 2
Cell: a = 6.634 Å
Li ×8 at 0.1250 0.1250 0.1250; neighbours 4 Li at 2.87 Å, 10 Cd at 2.87–3.32 Å
Cd ×8 at 0.6250 0.1250 0.1250; neighbours 4 Cd at 2.87 Å, 10 Li at 2.87–3.32 Å
Volume 36.5 Å³ per formula unit, formation energy −11 kcal/mol
Same arrangement of atoms: PuPd, NaTl, NaIn, LiZn

---

### Li3Cd
Space group I4/mmm (No. 139), 8 atoms in the conventional cell
Cell: a = 4.280 Å, c = 7.925 Å
Li ×4 at 0.5000 0.0000 0.7500; neighbours 4 Cd at 2.92 Å, 8 Li at 2.92–3.03 Å
Li ×2 at 0.0000 0.0000 0.5000; neighbours 8 Li at 2.92 Å, 4 Cd at 3.03 Å
Cd ×2 at 0.5000 0.5000 0.5000; neighbours 12 Li at 2.92–3.03 Å
Volume 72.6 Å³ per formula unit, formation energy −13 kcal/mol
Same arrangement of atoms: MgCu3, Pm3Y, Tb3Sc, SrAc3

---

### LiCd3
Space group P6_3/mmc (No. 194), 8 atoms in the conventional cell
Cell: a = 6.069 Å, c = 4.791 Å
Li ×2 at 0.6667 0.3333 0.2500; neighbours 12 Cd at 2.95–3.03 Å
Cd ×6 at 0.8304 0.1696 0.7500; neighbours 4 Li at 2.95–3.03 Å, 8 Cd at 2.98–3.09 Å
Volume 76.4 Å³ per formula unit, formation energy −17 kcal/mol
Same arrangement of atoms: Ba3Bi, PmNd3, TlIn3, Tc3Pt

---

### Li3Cd
Space group Fm-3m (No. 225), 16 atoms in the conventional cell
Cell: a = 6.625 Å
Li ×8 at 0.2500 0.2500 0.7500; neighbours 4 Cd at 2.87 Å, 4 Li at 2.87 Å
Li ×4 at 0.0000 0.0000 0.0000; neighbours 8 Li at 2.87 Å, 6 Cd at 3.31 Å
Cd ×4 at 0.5000 0.5000 0.5000; neighbours 14 Li at 2.87–3.31 Å
Volume 72.7 Å³ per formula unit, formation energy −13 kcal/mol
Same arrangement of atoms: Li3Nd, CaZn3, Li3Sb

---

### LiMg6Cd
Space group Amm2 (No. 38), 16 atoms in the conventional cell
Cell: a = 5.036 Å, b = 6.302 Å, c = 10.876 Å
Li ×2 at 0.5000 0.5000 0.3321; neighbours 2 Cd at 3.08 Å, 10 Mg at 3.09–3.18 Å
Mg ×4 at 0.5000 0.2533 0.0853; neighbours 2 Cd at 3.09 Å, 2 Li at 3.10–3.18 Å, 8 Mg at 3.11–3.19 Å
Mg ×2 at 0.5000 0.5000 0.8347; neighbours 10 Mg at 3.10–3.15 Å, 2 Li at 3.15 Å
Mg ×4 at 0.0000 0.2471 0.9138; neighbours 2 Cd at 3.09–3.20 Å, 2 Li at 3.09 Å, 8 Mg at 3.10–3.19 Å
Mg ×2 at 0.0000 0.5000 0.6667; neighbours 10 Mg at 3.11–3.16 Å, 2 Cd at 3.15 Å
Cd ×2 at 0.0000 0.5000 0.1685; neighbours 2 Li at 3.08 Å, 10 Mg at 3.09–3.20 Å
Volume 172.6 Å³ per formula unit, formation energy −8 kcal/mol

---

### Li2MgCd
Space group F-43m (No. 216), 16 atoms in the conventional cell
Cell: a = 6.734 Å
Li ×4 at 0.0000 0.5000 0.5000; neighbours 4 Li at 2.92 Å, 4 Mg at 2.92 Å, 6 Cd at 3.37 Å
Li ×4 at 0.7500 0.7500 0.7500; neighbours 4 Cd at 2.92 Å, 4 Li at 2.92 Å
Mg ×4 at 0.2500 0.2500 0.2500; neighbours 4 Cd at 2.92 Å, 4 Li at 2.92 Å
Cd ×4 at 0.0000 0.0000 0.5000; neighbours 4 Mg at 2.92 Å, 10 Li at 2.92–3.37 Å
Volume 76.4 Å³ per formula unit, formation energy −15 kcal/mol
Same arrangement of atoms: YAg2Ga, Li2YGa, BeOs2Bi, Li2CdPb

---

### Li2MgCd
Space group Fm-3m (No. 225), 16 atoms in the conventional cell
Cell: a = 6.658 Å
Li ×8 at 0.7500 0.7500 0.2500; neighbours 4 Mg at 2.88 Å, 4 Cd at 2.88 Å
Mg ×4 at 0.5000 0.5000 0.0000; neighbours 8 Li at 2.88 Å, 6 Cd at 3.33 Å
Cd ×4 at 0.5000 0.0000 0.0000; neighbours 8 Li at 2.88 Å, 6 Mg at 3.33 Å
Volume 73.8 Å³ per formula unit, formation energy −13 kcal/mol
Same arrangement of atoms: PmAu2Sb, CaEuTl2, Li2HgIn

---

### LiMg2Cd
Space group Fm-3m (No. 225), 16 atoms in the conventional cell
Cell: a = 6.807 Å
Li ×4 at 0.0000 0.0000 0.5000; neighbours 8 Mg at 2.95 Å
Mg ×8 at 0.7500 0.2500 0.7500; neighbours 4 Cd at 2.95 Å, 4 Li at 2.95 Å, 6 Mg at 3.40 Å
Cd ×4 at 0.0000 0.5000 0.5000; neighbours 8 Mg at 2.95 Å
Volume 78.9 Å³ per formula unit, formation energy −14 kcal/mol
Same arrangement of atoms: Er2PtCu, LiLu2Rh, Sr2HgSn, Ca2PtAu